# Crystal structures (computed, ±1.2 kcal/mol per atom)

RbRh2As2
Space group I4/mmm (No. 139), 10 atoms in the conventional cell
Cell: a = 3.977 Å, c = 13.782 Å
Rb ×2; neighbours 8 As at 3.49 Å, 4 Rb at 3.98 Å, 8 Rh at 3.98 Å
As ×4; neighbours 4 Rh at 2.42 Å, 4 Rb at 3.49 Å
Rh ×4; neighbours 4 As at 2.42 Å, 4 Rh at 2.81 Å, 4 Rb at 3.98 Å
Volume 109.0 Å³ per formula unit, formation energy −70 kcal/mol

---

RbNbB2O6
Space group Pc (No. 7), 100 atoms in the conventional cell
Cell: a = 7.361 Å, b = 19.601 Å, c = 11.907 Å, β = 128.17 °
Rb ×2; neighbours 12 O at 2.91–3.67 Å
Rb ×2; neighbours 12 O at 2.92–3.73 Å
Rb ×2; neighbours 11 O at 2.94–3.60 Å
Rb ×2; neighbours 12 O at 2.93–3.76 Å
Rb ×2; neighbours 10 O at 2.90–3.48 Å
Nb ×2; neighbours 6 O at 1.78–2.20 Å
Nb ×2; neighbours 6 O at 1.78–2.22 Å
Nb ×2; neighbours 6 O at 1.78–2.21 Å
Nb ×2; neighbours 6 O at 1.77–2.21 Å
Nb ×2; neighbours 6 O at 1.77–2.21 Å
B ×2; neighbours 3 O at 1.35–1.39 Å
B ×2; neighbours 3 O at 1.35–1.39 Å
B ×2; neighbours 3 O at 1.35–1.40 Å
B ×2; neighbours 3 O at 1.35–1.40 Å
B ×2; neighbours 3 O at 1.35–1.40 Å
B ×2; neighbours 3 O at 1.35–1.40 Å
B ×2; neighbours 3 O at 1.35–1.39 Å
B ×2; neighbours 3 O at 1.35–1.39 Å
B ×2; neighbours 3 O at 1.35–1.39 Å
B ×2; neighbours 3 O at 1.35–1.40 Å
O ×2; neighbours 1 B at 1.36 Å, 1 Nb at 1.96 Å, 2 Rb at 3.17–3.25 Å
O ×2; neighbours 1 B at 1.35 Å, 1 Nb at 1.95 Å, 2 Rb at 3.10–3.51 Å
O ×2; neighbours 1 B at 1.35 Å, 1 Nb at 1.98 Å, 2 Rb at 2.91–3.57 Å
O ×2; neighbours 1 B at 1.35 Å, 1 Nb at 1.95 Å, 2 Rb at 2.99–3.40 Å
O ×2; neighbours 1 B at 1.35 Å, 1 Nb at 2.03 Å, 2 Rb at 2.93–3.24 Å
O ×2; neighbours 2 B at 1.39 Å, 2 Rb at 3.03 Å
O ×2; neighbours 1 B at 1.35 Å, 1 Nb at 1.94 Å, 3 Rb at 3.21–3.76 Å
O ×2; neighbours 1 B at 1.35 Å, 1 Nb at 2.00 Å, 2 Rb at 2.93–3.26 Å
O ×2; neighbours 2 B at 1.40 Å, 2 Rb at 2.98–3.05 Å
O ×2; neighbours 2 B at 1.39 Å, 2 Rb at 3.00–3.02 Å
O ×2; neighbours 1 B at 1.35 Å, 1 Nb at 2.02 Å, 2 Rb at 2.94–3.08 Å
O ×2; neighbours 1 B at 1.36 Å, 1 Nb at 1.95 Å, 2 Rb at 2.92–3.67 Å
O ×2; neighbours 1 B at 1.36 Å, 1 Nb at 1.95 Å, 2 Rb at 2.90–3.60 Å
O ×2; neighbours 1 B at 1.35 Å, 1 Nb at 2.05 Å, 2 Rb at 2.94–3.07 Å
O ×2; neighbours 2 B at 1.39 Å, 2 Rb at 3.02–3.06 Å
O ×2; neighbours 1 B at 1.37 Å, 1 Nb at 1.95 Å, 2 Rb at 2.99–3.50 Å
O ×2; neighbours 1 B at 1.35 Å, 1 Nb at 2.01 Å, 2 Rb at 2.99–3.48 Å
O ×2; neighbours 1 B at 1.35 Å, 1 Nb at 2.04 Å, 2 Rb at 2.92–3.11 Å
O ×2; neighbours 2 Nb at 1.78–2.21 Å, 1 Rb at 3.28 Å
O ×2; neighbours 2 Nb at 1.77–2.21 Å, 1 Rb at 3.52 Å
O ×2; neighbours 1 B at 1.36 Å, 1 Nb at 1.96 Å, 2 Rb at 3.05–3.36 Å
O ×2; neighbours 2 B at 1.40 Å, 2 Rb at 2.95–3.03 Å
O ×2; neighbours 1 B at 1.35 Å, 1 Nb at 1.95 Å, 2 Rb at 3.26–3.30 Å
O ×2; neighbours 1 B at 1.35 Å, 1 Nb at 2.04 Å, 2 Rb at 2.94–3.06 Å
O ×2; neighbours 1 B at 1.35 Å, 1 Nb at 1.99 Å, 2 Rb at 3.02–3.57 Å
O ×2; neighbours 2 Nb at 1.78–2.21 Å, 1 Rb at 3.36 Å
O ×2; neighbours 1 B at 1.35 Å, 1 Nb at 1.94 Å, 3 Rb at 3.14–3.73 Å
O ×2; neighbours 2 Nb at 1.78–2.22 Å, 1 Rb at 3.28 Å
O ×2; neighbours 1 B at 1.35 Å, 1 Nb at 1.98 Å, 2 Rb at 2.96–3.59 Å
O ×2; neighbours 2 Nb at 1.77–2.20 Å, 1 Rb at 3.67 Å
Volume 135.1 Å³ per formula unit, formation energy −635 kcal/mol


# Crystal structures (±5 kJ/mol per atom)

NaMg14Si
Space group Amm2 (No. 38), 32 atoms in the conventional cell
Cell: a = 10.219 Å, b = 6.347 Å, c = 10.983 Å
Na ×2 at 0.0000 0.0000 0.8323; neighbours 10 Mg at 3.12–3.21 Å, 2 Si at 3.17 Å
Mg ×2 at 0.5000 0.5000 0.8324; neighbours 12 Mg at 3.16–3.22 Å
Mg ×2 at 0.5000 0.0000 0.8348; neighbours 12 Mg at 3.11–3.20 Å
Mg ×4 at 0.0000 0.2426 0.5835; neighbours 8 Mg at 3.08–3.27 Å, 1 Si at 3.08 Å, 2 Na at 3.14–3.21 Å
Mg ×4 at 0.5000 0.2536 0.5826; neighbours 12 Mg at 3.10–3.24 Å
Mg ×8 at 0.2454 0.2455 0.4159; neighbours 1 Si at 3.07 Å, 10 Mg at 3.11–3.23 Å, 1 Na at 3.12 Å
Mg ×4 at 0.2380 0.5000 0.6689; neighbours 1 Si at 3.08 Å, 11 Mg at 3.08–3.24 Å
Mg ×4 at 0.2562 0.0000 0.6651; neighbours 11 Mg at 3.10–3.19 Å, 1 Na at 3.20 Å
Si ×2 at 0.0000 0.5000 0.8403; neighbours 8 Mg at 3.07–3.08 Å, 2 Na at 3.17 Å
Volume 356.1 Å³ per formula unit, formation energy 71 kJ/mol

---

Re5H4C20O20
Space group P2_1/c (No. 14), 196 atoms in the conventional cell
Cell: a = 9.878 Å, b = 18.956 Å, c = 20.991 Å, β = 105.15 °
Re ×4 at 0.2064 0.6147 0.3060; neighbours 2 H at 1.81 Å, 4 C at 1.94–2.01 Å, 2 Re at 3.36–3.45 Å
Re ×4 at 0.1255 0.5117 0.1655; neighbours 2 H at 1.81 Å, 4 C at 1.94–2.01 Å, 2 Re at 3.17–3.45 Å
Re ×4 at 0.8166 0.4581 0.1541; neighbours 1 H at 1.82 Å, 4 C at 1.92–2.00 Å, 2 Re at 3.12–3.17 Å
Re ×4 at 0.7901 0.4391 0.2981; neighbours 1 H at 1.83 Å, 4 C at 1.92–2.01 Å, 2 Re at 3.12–3.26 Å
Re ×4 at 0.9208 0.5889 0.3615; neighbours 2 H at 1.81–1.85 Å, 4 C at 1.94–2.01 Å, 2 Re at 3.26–3.36 Å
H ×4 at 0.1725 0.5390 0.2513; neighbours 2 Re at 1.81 Å
H ×4 at 0.9850 0.4907 0.2031; neighbours 2 Re at 1.81 Å
H ×4 at 0.8432 0.5304 0.2911; neighbours 2 Re at 1.83–1.85 Å
H ×4 at 0.0389 0.5784 0.3092; neighbours 2 Re at 1.81 Å
C ×4 at 0.0996 0.6890 0.2466; neighbours 1 O at 1.14 Å, 1 Re at 1.99 Å
C ×4 at 0.3796 0.6371 0.2830; neighbours 1 O at 1.15 Å, 1 Re at 1.94 Å
C ×4 at 0.2589 0.6834 0.3767; neighbours 1 O at 1.15 Å, 1 Re at 1.94 Å
C ×4 at 0.3050 0.5393 0.3685; neighbours 1 O at 1.14 Å, 1 Re at 2.01 Å
C ×4 at 0.0265 0.5980 0.1216; neighbours 1 O at 1.14 Å, 1 Re at 2.00 Å
C ×4 at 0.0816 0.4621 0.0818; neighbours 1 O at 1.15 Å, 1 Re at 1.94 Å
C ×4 at 0.3014 0.5448 0.1500; neighbours 1 O at 1.14 Å, 1 Re at 1.95 Å
C ×4 at 0.2214 0.4231 0.2064; neighbours 1 O at 1.14 Å, 1 Re at 2.01 Å
C ×4 at 0.7479 0.5568 0.1580; neighbours 1 O at 1.14 Å, 1 Re at 2.00 Å
C ×4 at 0.6289 0.4216 0.1452; neighbours 1 O at 1.15 Å, 1 Re at 1.94 Å
C ×4 at 0.7645 0.4625 0.0594; neighbours 1 O at 1.15 Å, 1 Re at 1.92 Å
C ×4 at 0.9013 0.3622 0.1557; neighbours 1 O at 1.14 Å, 1 Re at 2.00 Å
C ×4 at 0.5957 0.4740 0.2858; neighbours 1 O at 1.14 Å, 1 Re at 1.98 Å
C ×4 at 0.7973 0.4168 0.3880; neighbours 1 O at 1.15 Å, 1 Re at 1.92 Å
C ×4 at 0.7162 0.3460 0.2716; neighbours 1 O at 1.15 Å, 1 Re at 1.93 Å
C ×4 at 0.9891 0.4068 0.3123; neighbours 1 O at 1.14 Å, 1 Re at 2.01 Å
C ×4 at 0.8217 0.6654 0.3003; neighbours 1 O at 1.14 Å, 1 Re at 2.01 Å
C ×4 at 0.9970 0.6635 0.4246; neighbours 1 O at 1.14 Å, 1 Re at 1.95 Å
C ×4 at 0.7608 0.5809 0.3986; neighbours 1 O at 1.15 Å, 1 Re at 1.94 Å
C ×4 at 0.0346 0.5185 0.4232; neighbours 1 O at 1.14 Å, 1 Re at 1.99 Å
O ×4 at 0.0379 0.7330 0.2147; neighbours 1 C at 1.14 Å
O ×4 at 0.4833 0.6497 0.2707; neighbours 1 C at 1.15 Å
O ×4 at 0.2976 0.7240 0.4180; neighbours 1 C at 1.15 Å
O ×4 at 0.3614 0.4973 0.4043; neighbours 1 C at 1.14 Å
O ×4 at 0.9704 0.6461 0.0947; neighbours 1 C at 1.14 Å
O ×4 at 0.0603 0.4305 0.0335; neighbours 1 C at 1.15 Å
O ×4 at 0.4054 0.5635 0.1416; neighbours 1 C at 1.14 Å
O ×4 at 0.2776 0.3723 0.2266; neighbours 1 C at 1.14 Å
O ×4 at 0.7097 0.6134 0.1584; neighbours 1 C at 1.14 Å
O ×4 at 0.5167 0.4010 0.1384; neighbours 1 C at 1.15 Å
O ×4 at 0.7302 0.4646 0.0027; neighbours 1 C at 1.15 Å
O ×4 at 0.9546 0.3086 0.1568; neighbours 1 C at 1.14 Å
O ×4 at 0.4830 0.4913 0.2816; neighbours 1 C at 1.14 Å
O ×4 at 0.7994 0.4022 0.4414; neighbours 1 C at 1.15 Å
O ×4 at 0.6683 0.2918 0.2548; neighbours 1 C at 1.15 Å
O ×4 at 0.1028 0.3886 0.3228; neighbours 1 C at 1.14 Å
O ×4 at 0.7709 0.7120 0.2691; neighbours 1 C at 1.14 Å
O ×4 at 0.0348 0.7077 0.4621; neighbours 1 C at 1.14 Å
O ×4 at 0.6634 0.5762 0.4184; neighbours 1 C at 1.15 Å
O ×4 at 0.1024 0.4790 0.4586; neighbours 1 C at 1.14 Å
Volume 948.4 Å³ per formula unit, formation energy -3139 kJ/mol

---

YErHg2
Space group Fm-3m (No. 225), 16 atoms in the conventional cell
Cell: a = 7.298 Å
Y ×4 at 0.5000 0.5000 0.0000; neighbours 8 Hg at 3.16 Å, 6 Er at 3.65 Å
Er ×4 at 0.5000 0.5000 0.5000; neighbours 8 Hg at 3.16 Å, 6 Y at 3.65 Å
Hg ×8 at 0.2500 0.2500 0.2500; neighbours 4 Er at 3.16 Å, 4 Y at 3.16 Å
Volume 97.2 Å³ per formula unit, formation energy -253 kJ/mol

---

Li3Mn2P3O12
Space group C2/c (No. 15), 160 atoms in the conventional cell
Cell: a = 11.343 Å, b = 16.647 Å, c = 9.879 Å, β = 123.34 °
Li ×8 at 0.9594 0.8238 0.3845; neighbours 6 O at 2.14–2.42 Å
Li ×8 at 0.8043 0.5722 0.6023; neighbours 6 O at 2.12–2.43 Å
Li ×4 at 0.5000 0.8684 0.7500; neighbours 6 O at 2.21–2.32 Å
Li ×4 at 0.0000 0.8531 0.7500; neighbours 6 O at 2.18–2.23 Å
Mn ×4 at 0.7500 0.2500 0.5000; neighbours 6 O at 1.88–2.12 Å
Mn ×4 at 0.2500 0.7500 0.0000; neighbours 6 O at 1.91–2.14 Å
Mn ×4 at 0.5000 0.0000 0.5000; neighbours 6 O at 1.89–2.16 Å
Mn ×4 at 0.5000 0.5000 0.0000; neighbours 6 O at 1.91–2.12 Å
P ×8 at 0.7437 0.3691 0.7415; neighbours 4 O at 1.52–1.57 Å
P ×8 at 0.6844 0.4406 0.3683; neighbours 4 O at 1.52–1.55 Å
P ×8 at 0.5564 0.8178 0.1163; neighbours 4 O at 1.52–1.55 Å
O ×8 at 0.9496 0.7492 0.5879; neighbours 1 P at 1.55 Å, 1 Mn at 1.93 Å, 2 Li at 2.21–2.42 Å
O ×8 at 0.8491 0.4360 0.7812; neighbours 1 P at 1.52 Å, 1 Mn at 2.16 Å, 1 Li at 2.21 Å
O ×8 at 0.0909 0.8877 0.6070; neighbours 1 P at 1.53 Å, 1 Mn at 2.12 Å, 2 Li at 2.14–2.23 Å
O ×8 at 0.0087 0.5979 0.9003; neighbours 1 P at 1.55 Å, 1 Mn at 1.93 Å, 1 Li at 2.18 Å
O ×8 at 0.6892 0.8173 0.2865; neighbours 1 P at 1.52 Å, 1 Li at 2.12 Å, 1 Mn at 2.14 Å
O ×8 at 0.1391 0.8558 0.3777; neighbours 1 P at 1.52 Å, 1 Mn at 2.12 Å, 2 Li at 2.14–2.25 Å
O ×8 at 0.8422 0.4570 0.4930; neighbours 1 P at 1.54 Å, 1 Mn at 1.89 Å, 1 Li at 2.35 Å
O ×8 at 0.8542 0.9477 0.3076; neighbours 1 P at 1.55 Å, 1 Mn at 1.91 Å, 2 Li at 2.29–2.43 Å
O ×8 at 0.6133 0.5060 0.4108; neighbours 1 P at 1.54 Å, 1 Mn at 1.92 Å, 1 Li at 2.23 Å
O ×8 at 0.5841 0.7992 0.9823; neighbours 1 P at 1.55 Å, 1 Mn at 1.97 Å, 2 Li at 2.26–2.37 Å
O ×8 at 0.7295 0.3471 0.8862; neighbours 1 P at 1.57 Å, 1 Mn at 1.91 Å, 2 Li at 2.18–2.26 Å
O ×8 at 0.6955 0.7966 0.8002; neighbours 1 P at 1.55 Å, 1 Mn at 1.88 Å, 1 Li at 2.32 Å
Volume 194.8 Å³ per formula unit, formation energy -4732 kJ/mol